Relaxed crystal structures (calculated, ±0.9 kcal/mol per atom)

### RbUC3O8
Space group P2_1/c (No. 14), 52 atoms in the conventional cell
Cell: a = 7.963 Å, b = 8.794 Å, c = 11.969 Å, β = 114.16 °
Rb ×4 at 0.5570 0.0861 0.6774
U ×4 at 0.1273 0.3191 0.3936
C ×4 at 0.9746 0.1906 0.5863
C ×4 at 0.8002 0.2000 0.4651
C ×4 at 0.4892 0.5158 0.4343
O ×4 at 0.2245 0.1411 0.3817
O ×4 at 0.0421 0.5035 0.4005
O ×4 at 0.1249 0.2082 0.5777
O ×4 at 0.8366 0.2314 0.3729
O ×4 at 0.9540 0.1652 0.6827
O ×4 at 0.6475 0.1791 0.4642
O ×4 at 0.3594 0.4511 0.3498
O ×4 at 0.6047 0.6037 0.4225
Volume 191.2 Å³ per formula unit, formation energy -612 kcal/mol

### Ba3MgRu2O9
Space group P6_3/mmc (No. 194), 30 atoms in the conventional cell
Cell: a = 5.740 Å, c = 14.104 Å
Ba ×4 at 0.6667 0.3333 0.9090
Ba ×2 at 0.0000 0.0000 0.2500
Mg ×2 at 0.0000 0.0000 0.5000
Ru ×4 at 0.3333 0.6667 0.8464
O ×12 at 0.6575 0.8287 0.9164
O ×6 at 0.4848 0.9696 0.7500
Volume 201.2 Å³ per formula unit, formation energy -793 kcal/mol

### SrCrBi12Mo4O34
Space group Pc (No. 7), 104 atoms in the conventional cell
Cell: a = 11.565 Å, b = 5.758 Å, c = 24.633 Å, β = 101.23 °
Sr ×2 at 0.0050 0.0168 0.5074
Cr ×2 at 0.0024 0.5362 0.2518
Bi ×2 at 0.7662 0.0203 0.1572
Bi ×2 at 0.4160 0.4817 0.9078
Bi ×2 at 0.6585 0.4302 0.2462
Bi ×2 at 0.1328 0.9786 0.6814
Bi ×2 at 0.4535 0.9291 0.1724
Bi ×2 at 0.7389 0.5308 0.3979
Bi ×2 at 0.2484 0.4730 0.6016
Bi ×2 at 0.3382 0.5708 0.7563
Bi ×2 at 0.5340 0.9350 0.3256
Bi ×2 at 0.5803 0.4745 0.5911
Bi ×2 at 0.2240 0.9880 0.8422
Bi ×2 at 0.8593 0.0057 0.3197
Mo ×2 at 0.9231 0.4904 0.5794
Mo ×2 at 0.6724 0.0175 0.4861
Mo ×2 at 0.3464 0.0383 0.0144
Mo ×2 at 0.0714 0.4892 0.9205
O ×2 at 0.2428 0.8998 0.7589
O ×2 at 0.1120 0.2726 0.7672
O ×2 at 0.0166 0.3311 0.2989
O ×2 at 0.9453 0.3359 0.8859
O ×2 at 0.7958 0.9541 0.4556
O ×2 at 0.0373 0.7885 0.9233
O ×2 at 0.2623 0.2210 0.6682
O ×2 at 0.4958 0.2451 0.7492
O ×2 at 0.5555 0.4231 0.8633
O ×2 at 0.8725 0.4311 0.5092
O ×2 at 0.1060 0.6303 0.4873
O ×2 at 0.6239 0.7425 0.6527
O ×2 at 0.3603 0.7755 0.3415
O ×2 at 0.7227 0.9380 0.0582
O ×2 at 0.5994 0.7403 0.9499
O ×2 at 0.4320 0.5767 0.1327
O ×2 at 0.8749 0.3215 0.7478
O ×2 at 0.2262 0.0703 0.5421
O ×2 at 0.0244 0.2568 0.5991
O ×2 at 0.0019 0.7560 0.5855
O ×2 at 0.0094 0.4174 0.1921
O ×2 at 0.4968 0.2436 0.2503
O ×2 at 0.5819 0.7721 0.4745
O ×2 at 0.7558 0.8980 0.7418
O ×2 at 0.7385 0.7164 0.8344
O ×2 at 0.6342 0.2288 0.6576
O ×2 at 0.2591 0.7279 0.6646
O ×2 at 0.8003 0.4911 0.1126
O ×2 at 0.1944 0.5529 0.3888
O ×2 at 0.3712 0.3337 0.0339
O ×2 at 0.3638 0.2696 0.3449
O ×2 at 0.3225 0.9988 0.9419
O ×2 at 0.4716 0.8819 0.0460
O ×2 at 0.7218 0.7836 0.3309
Volume 804.4 Å³ per formula unit, formation energy -1966 kcal/mol

### CuCrZrS4
Space group Imma (No. 74), 28 atoms in the conventional cell
Cell: a = 7.160 Å, b = 7.241 Å, c = 10.067 Å
Zr ×4 at 0.5000 0.5000 0.0000
Cr ×4 at 0.2500 0.7500 0.7500
Cu ×4 at 0.5000 0.7500 0.3681
S ×8 at 0.2515 0.2500 0.0086
S ×8 at 0.0000 0.5227 0.7520
Volume 130.5 Å³ per formula unit, formation energy -193 kcal/mol

### Ga2V20Ge3S40
Space group C2 (No. 5), 130 atoms in the conventional cell
Cell: a = 21.466 Å, b = 9.597 Å, c = 15.177 Å, β = 134.99 °
V ×4 at 0.5167 0.4034 0.2758
V ×4 at 0.9166 0.4035 0.8754
V ×4 at 0.3171 0.4035 0.4749
V ×4 at 0.2167 0.9050 0.0743
V ×4 at 0.6176 0.9041 0.6765
V ×4 at 0.5580 0.1960 0.4422
V ×4 at 0.4580 0.6968 0.0409
V ×4 at 0.3589 0.1970 0.6412
V ×4 at 0.2586 0.6958 0.2409
V ×4 at 0.6587 0.6950 0.8425
Ga ×4 at 0.2998 0.2998 0.2001
Ge ×4 at 0.6004 0.8000 0.4003
Ge ×2 at 0.0000 0.8005 0.0000
S ×4 at 0.7038 0.1697 0.5567
S ×4 at 0.1042 0.1698 0.1563
S ×4 at 0.5045 0.1696 0.7557
S ×4 at 0.4040 0.6695 0.3555
S ×4 at 0.8042 0.6700 0.9570
S ×4 at 0.6519 0.4306 0.3483
S ×4 at 0.5520 0.9306 0.9477
S ×4 at 0.4522 0.4300 0.5473
S ×4 at 0.3518 0.9299 0.1471
S ×4 at 0.7525 0.9303 0.7489
S ×4 at 0.5072 0.6653 0.7612
S ×4 at 0.4092 0.1619 0.3639
S ×4 at 0.8101 0.1634 0.9646
S ×4 at 0.7083 0.6655 0.5622
S ×4 at 0.1077 0.6656 0.1618
S ×4 at 0.5535 0.4347 0.9456
S ×4 at 0.4539 0.9336 0.5460
S ×4 at 0.3553 0.4366 0.1460
S ×4 at 0.7551 0.4379 0.7451
S ×4 at 0.6540 0.9354 0.3462
Volume 1105.6 Å³ per formula unit, formation energy -1553 kcal/mol

### Na2UI6
Space group R-3 (No. 148), 27 atoms in the conventional cell
Cell: a = 7.709 Å, c = 20.541 Å
Na ×6 at 0.6667 0.3333 0.0029
U ×3 at 0.6667 0.3333 0.3333
I ×18 at 0.0063 0.3194 0.0858
Volume 352.4 Å³ per formula unit, formation energy -269 kcal/mol